## Relaxed crystal structure (calculated, machine-learned potential, ±3 kJ/mol per atom)

### Sn3Mo15Se19
Space group P2_1/m (No. 11), 74 atoms in the conventional cell
Cell: a = 9.708 Å, b = 19.407 Å, c = 9.767 Å, β = 119.77 °
Sn ×4 at 0.8883 0.6073 0.1754
Sn ×2 at 0.5354 0.7500 0.3282
Mo ×4 at 0.0067 0.6345 0.6880
Mo ×4 at 0.3186 0.6347 0.8163
Mo ×4 at 0.1842 0.6343 0.9965
Mo ×4 at 0.6691 0.5572 0.6508
Mo ×4 at 0.3490 0.5558 0.5149
Mo ×4 at 0.4868 0.5576 0.3408
Mo ×2 at 0.0181 0.7500 0.8493
Mo ×2 at 0.1630 0.7500 0.6716
Mo ×2 at 0.3420 0.7500 0.9936
Se ×2 at 0.8598 0.7500 0.5465
Se ×2 at 0.4683 0.7500 0.8165
Se ×2 at 0.1861 0.7500 0.1512
Se ×4 at 0.5044 0.6616 0.5240
Se ×4 at 0.8791 0.6419 0.8738
Se ×4 at 0.1308 0.6415 0.5082
Se ×4 at 0.4941 0.6329 0.1148
Se ×4 at 0.7895 0.5525 0.4628
Se ×4 at 0.5399 0.5502 0.8232
Se ×4 at 0.1716 0.5510 0.2091
Se ×4 at 0.8285 0.0312 0.1662
Volume 798.7 Å³ per formula unit, formation energy -1900 kJ/mol

* * *

## Relaxed crystal structure (±0.03 eV per atom)

### KCaEuWO6
Space group F-43m (No. 216), 40 atoms in the conventional cell
Cell: a = 8.170 Å
K ×4 at 0.2500 0.7500 0.7500; neighbours 12 O at 2.89 Å
Ca ×4 at 0.0000 0.5000 0.5000; neighbours 6 O at 2.19 Å
Eu ×4 at 0.7500 0.2500 0.2500; neighbours 12 O at 2.89 Å
W ×4 at 0.5000 0.5000 0.5000; neighbours 6 O at 1.90 Å
O ×24 at 0.5000 0.7323 0.5000; neighbours 1 W at 1.90 Å, 1 Ca at 2.19 Å, 2 Eu at 2.89 Å, 2 K at 2.89 Å
Volume 136.3 Å³ per formula unit, formation energy -25.99 eV per formula unit